## Relaxed crystal structures (calculated, from a machine-learned potential, ±0.04 eV per atom)

### NiYF5
Space group Imm2 (No. 44), 14 atoms in the conventional cell
Cell: a = 7.193 Å, b = 7.927 Å, c = 4.312 Å
Y ×2 at 0.0000 0.5000 0.0215; neighbours 6 F at 2.15 Å
Ni ×2 at 0.5000 0.5000 0.3572; neighbours 4 F at 1.89–1.92 Å
F ×4 at 0.7001 0.5000 0.0628; neighbours 1 Ni at 1.92 Å, 1 Y at 2.16 Å
F ×4 at 0.0000 0.7721 0.9858; neighbours 1 Ni at 1.89 Å, 1 Y at 2.16 Å
F ×2 at 0.0000 0.5000 0.5220; neighbours 2 Y at 2.15 Å
Volume 122.9 Å³ per formula unit, formation energy -23.31 eV per formula unit

---

### ZnNiF5
Space group P-1 (No. 2), 14 atoms in the conventional cell
Cell: a = 4.995 Å, b = 5.211 Å, c = 7.137 Å, α = 107.69 °, β = 97.22 °, γ = 110.15 °
Zn ×2 at 0.4616 0.2304 0.7585; neighbours 5 F at 1.94–2.05 Å
Ni ×1 at 0.0000 0.0000 0.0000; neighbours 6 F at 1.79–2.00 Å
Ni ×1 at 0.0000 0.5000 0.5000; neighbours 6 F at 1.77–2.00 Å
F ×2 at 0.8903 0.1254 0.2618; neighbours 2 Ni at 2.00 Å, 1 Zn at 2.02 Å
F ×2 at 0.8376 0.6374 0.3413; neighbours 1 Ni at 1.77 Å, 1 Zn at 1.99 Å
F ×2 at 0.2559 0.8862 0.1165; neighbours 1 Ni at 1.80 Å, 1 Zn at 1.94 Å
F ×2 at 0.2980 0.3413 0.0456; neighbours 1 Ni at 1.79 Å, 1 Zn at 2.05 Å
F ×2 at 0.3546 0.6993 0.4636; neighbours 1 Ni at 1.82 Å, 1 Zn at 1.99 Å
Volume 80.3 Å³ per formula unit, formation energy -14.74 eV per formula unit

---

### ZnNiF5
Space group P2_1/c (No. 14), 28 atoms in the conventional cell
Cell: a = 4.866 Å, b = 9.323 Å, c = 7.401 Å, β = 110.94 °
Zn ×4 at 0.9685 0.0136 0.7596; neighbours 6 F at 1.96–2.18 Å
Ni ×4 at 0.3817 0.7574 0.6226; neighbours 6 F at 1.76–2.01 Å
F ×4 at 0.0657 0.8735 0.5910; neighbours 1 Ni at 1.83 Å, 1 Zn at 1.98 Å
F ×4 at 0.1442 0.6100 0.5073; neighbours 1 Ni at 1.80 Å, 2 Zn at 2.07–2.18 Å
F ×4 at 0.3934 0.4016 0.7583; neighbours 1 Ni at 1.76 Å, 1 Zn at 2.01 Å
F ×4 at 0.3012 0.1476 0.8452; neighbours 1 Ni at 1.80 Å, 1 Zn at 1.96 Å
F ×4 at 0.3394 0.6709 0.8608; neighbours 2 Ni at 1.99–2.01 Å, 1 Zn at 2.06 Å
Volume 78.4 Å³ per formula unit, formation energy -14.73 eV per formula unit

---

### ZnNiF4
Space group P-1 (No. 2), 12 atoms in the conventional cell
Cell: a = 4.890 Å, b = 5.433 Å, c = 5.595 Å, α = 108.09 °, β = 108.58 °, γ = 90.07 °
Zn ×2 at 0.2467 0.1840 0.4805; neighbours 6 F at 1.89–2.18 Å
Ni ×1 at 0.0000 0.5000 0.0000; neighbours 6 F at 1.90–2.17 Å
Ni ×1 at 0.5000 0.0000 0.0000; neighbours 6 F at 1.90–2.17 Å
F ×2 at 0.3332 0.8273 0.2340; neighbours 2 Zn at 2.13–2.18 Å, 2 Ni at 2.17 Å
F ×2 at 0.1858 0.4742 0.7438; neighbours 1 Zn at 1.89 Å, 1 Ni at 1.90 Å
F ×2 at 0.7115 0.7146 0.8172; neighbours 1 Zn at 1.98 Å, 2 Ni at 2.05 Å
F ×2 at 0.8257 0.0565 0.3146; neighbours 1 Ni at 1.90 Å, 2 Zn at 1.99–2.08 Å
Volume 66.6 Å³ per formula unit, formation energy -14.27 eV per formula unit

---

### NiZrF6
Space group Fm-3m (No. 225), 32 atoms in the conventional cell
Cell: a = 7.973 Å
Zr ×4 at 0.0000 0.0000 0.0000; neighbours 6 F at 2.00 Å
Ni ×4 at 0.0000 0.0000 0.5000; neighbours 6 F at 1.99 Å
F ×24 at 0.7509 0.0000 0.5000; neighbours 1 Ni at 1.99 Å, 1 Zr at 2.00 Å
Volume 126.7 Å³ per formula unit, formation energy -26.54 eV per formula unit
Same arrangement of atoms: LiVF6, LiTaF6, CaPbF6, HfVF6

---

### NpF4
Space group C2/c (No. 15), 60 atoms in the conventional cell
Cell: a = 12.647 Å, b = 10.741 Å, c = 8.287 Å, β = 126.52 °
Np ×4 at 0.5000 0.7141 0.7500; neighbours 8 F at 2.24–2.31 Å
Np ×8 at 0.2947 0.9283 0.1682; neighbours 8 F at 2.22–2.29 Å
F ×4 at 0.2500 0.7500 0.0000; neighbours 2 Np at 2.23 Å
F ×4 at 0.5000 0.1031 0.7500; neighbours 2 Np at 2.28 Å
F ×8 at 0.6087 0.7948 0.0706; neighbours 2 Np at 2.26–2.31 Å
F ×8 at 0.1193 0.0554 0.9572; neighbours 2 Np at 2.25–2.29 Å
F ×8 at 0.7129 0.0293 0.1050; neighbours 2 Np at 2.22–2.26 Å
F ×8 at 0.3815 0.1203 0.2186; neighbours 2 Np at 2.24–2.26 Å
F ×8 at 0.3765 0.3474 0.3489; neighbours 2 Np at 2.25 Å
Volume 75.4 Å³ per formula unit, formation energy -19.43 eV per formula unit

---

### NpO2F2
Space group C2/m (No. 12), 10 atoms in the conventional cell
Cell: a = 9.792 Å, b = 4.316 Å, c = 3.762 Å, β = 103.22 °
Np ×2 at 0.0000 0.0000 0.5000; neighbours 4 F at 2.24–2.32 Å, 4 O at 2.28 Å
O ×4 at 0.0731 0.5000 0.6164; neighbours 1 O at 1.50 Å, 2 Np at 2.28 Å
F ×4 at 0.3649 0.5000 0.9060; neighbours 2 Np at 2.24–2.32 Å
Volume 77.4 Å³ per formula unit, formation energy -13.79 eV per formula unit

---

### NpPO4F
Space group Pnma (No. 62), 28 atoms in the conventional cell
Cell: a = 8.599 Å, b = 6.934 Å, c = 6.312 Å
Np ×4 at 0.5530 0.2500 0.1474; neighbours 6 O at 2.22–2.55 Å, 2 F at 2.27 Å
P ×4 at 0.4000 0.2500 0.6808; neighbours 4 O at 1.51–1.55 Å
O ×4 at 0.2322 0.2500 0.6113; neighbours 1 P at 1.51 Å, 1 Np at 2.25 Å
O ×8 at 0.5653 0.5772 0.1699; neighbours 1 P at 1.55 Å, 2 Np at 2.28–2.55 Å
O ×4 at 0.0109 0.2500 0.0057; neighbours 1 P at 1.51 Å, 1 Np at 2.22 Å
F ×4 at 0.2897 0.2500 0.1926; neighbours 2 Np at 2.27 Å
Volume 94.1 Å³ per formula unit, formation energy -22.42 eV per formula unit

---

## Relaxed crystal structures (±0.9 kcal/mol per atom)

ZnNpO3F6
Space group C2/c (No. 15), 44 atoms in the conventional cell
Cell: a = 10.760 Å, b = 7.513 Å, c = 8.320 Å, β = 103.18 °
Np ×4 at 0.0000 0.4023 0.7500; neighbours 1 O at 1.81 Å, 8 F at 2.04–3.01 Å
Zn ×4 at 0.7500 0.7500 0.5000; neighbours 4 F at 1.96–1.99 Å, 2 O at 2.29 Å
O ×4 at 0.0000 0.8381 0.2500; neighbours 1 Np at 1.81 Å
O ×8 at 0.6358 0.5024 0.5390; neighbours 1 Zn at 2.29 Å
F ×8 at 0.1125 0.3535 0.3306; neighbours 1 Zn at 1.96 Å, 1 Np at 2.22 Å
F ×8 at 0.8171 0.6426 0.3189; neighbours 1 Zn at 1.99 Å, 1 Np at 2.20 Å
F ×8 at 0.0820 0.6301 0.4947; neighbours 2 Np at 2.04–3.01 Å
Volume 163.7 Å³ per formula unit, formation energy -465 kcal/mol

---

Tl2NpF6
Space group Cmcm (No. 63), 36 atoms in the conventional cell
Cell: a = 6.962 Å, b = 11.828 Å, c = 7.509 Å
Np ×4 at 0.5000 0.0463 0.7500; neighbours 8 F at 2.18–2.36 Å
Tl ×8 at 0.5000 0.6574 0.4973; neighbours 7 F at 2.85–2.91 Å
F ×8 at 0.3092 0.1988 0.7500; neighbours 1 Np at 2.24 Å, 4 Tl at 2.85–2.91 Å
F ×8 at 0.5000 0.8968 0.5419; neighbours 2 Np at 2.29–2.36 Å, 1 Tl at 2.85 Å
F ×8 at 0.2069 0.9808 0.7500; neighbours 1 Np at 2.18 Å, 2 Tl at 2.86 Å
Volume 154.6 Å³ per formula unit, formation energy -615 kcal/mol

---

OF
Space group R-3m (No. 166), 12 atoms in the conventional cell
Cell: a = 3.024 Å, c = 19.855 Å
O ×6 at 0.6667 0.3333 0.7237
F ×6 at 0.0000 0.0000 0.8903
Volume 26.2 Å³ per formula unit, formation energy 62 kcal/mol

---

OsOF5
Space group Pna2_1 (No. 33), 28 atoms in the conventional cell
Cell: a = 9.128 Å, b = 4.873 Å, c = 8.384 Å
Os ×4 at 0.8714 0.4221 0.1663; neighbours 1 O at 1.67 Å, 5 F at 1.84–1.86 Å
O ×4 at 0.7679 0.5617 0.0240; neighbours 1 Os at 1.67 Å
F ×4 at 1.0000 0.2872 0.6793; neighbours 1 Os at 1.84 Å
F ×4 at 0.2375 0.4326 0.8318; neighbours 1 Os at 1.85 Å
F ×4 at 0.4983 0.2540 0.0292; neighbours 1 Os at 1.84 Å
F ×4 at 0.5152 0.7694 0.8282; neighbours 1 Os at 1.86 Å
F ×4 at 0.7360 0.6013 0.6802; neighbours 1 Os at 1.85 Å
Volume 93.2 Å³ per formula unit, formation energy -240 kcal/mol